Crystal structures (calculated, ±0.05 eV per atom)

BaEu3
Space group Pm-3m (No. 221), 4 atoms in the conventional cell
Cell: a = 5.901 Å
Ba ×1 at 0.0000 0.0000 0.0000; neighbours 12 Eu at 4.17 Å
Eu ×3 at 0.0000 0.5000 0.5000; neighbours 8 Eu at 4.17 Å, 4 Ba at 4.17 Å
Volume 205.4 Å³ per formula unit, formation energy 0.05 eV per formula unit
Same arrangement of atoms: Yb3Ti, Pm3Y, Mo3Zn, KCa3

Re3S7Cl7
Space group P31c (No. 159), 68 atoms in the conventional cell
Cell: a = 8.970 Å, c = 22.015 Å
Re ×6 at 0.8459 0.0329 0.5725; neighbours 5 S at 2.34–2.45 Å, 2 Cl at 2.36–2.38 Å, 2 Re at 2.69 Å
Re ×6 at 0.6337 0.4881 0.3329; neighbours 5 S at 2.34–2.45 Å, 2 Cl at 2.37–2.39 Å, 2 Re at 2.70 Å
S ×6 at 0.7209 0.6610 0.0645; neighbours 1 S at 2.05 Å, 2 Re at 2.44 Å
S ×6 at 0.0543 0.7265 0.8411; neighbours 1 S at 2.05 Å, 2 Re at 2.44 Å
S ×6 at 0.2939 0.4449 0.7592; neighbours 1 S at 2.05 Å, 2 Re at 2.36 Å
S ×6 at 0.1824 0.9605 0.6464; neighbours 1 S at 2.05 Å, 2 Re at 2.36 Å
S ×2 at 0.6667 0.3333 0.4125; neighbours 3 Re at 2.34 Å
S ×2 at 0.0000 0.0000 0.9929; neighbours 3 Re at 2.34 Å
Cl ×6 at 0.6340 0.9521 0.9916; neighbours 1 Re at 2.36 Å
Cl ×6 at 0.6551 0.0922 0.6289; neighbours 1 Re at 2.38 Å
Cl ×6 at 0.3864 0.0421 0.9123; neighbours 1 Re at 2.37 Å
Cl ×6 at 0.8972 0.3222 0.7747; neighbours 1 Re at 2.39 Å
Cl ×2 at 0.0000 0.0000 0.7385
Cl ×2 at 0.6667 0.3333 0.1667
Volume 383.5 Å³ per formula unit, formation energy -9.22 eV per formula unit
Same arrangement of atoms: Re3S7Br7, Re3Se7Br7